Polymorphs of Tl2MgGd2W4O16 (computed, ±16 kJ/mol)

A) P1, 324.2 Å³ per formula unit, energy above the lowest 0.0 kJ/mol
   Gd: 8 O at 2.27–2.70 Å
   Mg: 4 O at 1.99–2.15 Å
   Tl: 4 to 10 O at 2.37–3.13 Å
   W: 6 O at 1.79–2.18 Å
   O: 1 to 2 W at 1.79–2.18 Å, 0 to 1 Mg at 1.99–2.15 Å, 0 to 2 Tl at 2.37–3.13 Å, 0 to 2 Gd at 2.27–2.70 Å
B) C2, 328.4 Å³ per formula unit, energy above the lowest 7.5 kJ/mol
   Gd: 8 O at 2.30–2.68 Å
   Mg: 4 O at 1.94–2.07 Å
   Tl: 6 to 10 O at 2.43–3.10 Å
   W: 6 O at 1.80–2.19 Å
   O: 1 to 2 W at 1.80–2.19 Å, 0 to 2 Tl at 2.43–3.10 Å, 0 to 1 Mg at 1.94–2.07 Å, 0 to 2 Gd at 2.30–2.68 Å


Polymorphs of Tl2MgPb16Br18O8 (±7 meV/atom)

1) P1, 1259.1 Å³ per formula unit, relative energy 4 meV/atom
   Mg: 1 O at 1.92 Å, 3 Br at 2.47–2.57 Å
   Tl: 8 Br at 3.28–3.65 Å
   Pb: 1 to 3 O at 2.25–2.50 Å, 2 to 6 Br at 2.83–3.73 Å
   Br: 2 to 8 Pb at 2.83–3.73 Å, 0 to 1 Tl at 3.28–3.65 Å, 0 to 1 Mg at 2.47–2.57 Å
   O: 3 to 4 Pb at 2.25–2.50 Å, 0 to 1 Mg at 1.92 Å

2) P1, 1245.4 Å³ per formula unit, relative energy 34 meV/atom
   Mg: 4 Br at 2.56–2.86 Å
   Tl: 4 to 8 Br at 3.01–3.59 Å
   Pb: 1 to 3 O at 2.16–3.05 Å, 3 to 6 Br at 2.81–3.75 Å
   Br: 3 to 8 Pb at 2.81–3.75 Å, 0 to 1 Tl at 3.01–3.59 Å, 0 to 1 Mg at 2.56–2.86 Å
   O: 4 Pb at 2.16–3.05 Å

3) P1, 1253.8 Å³ per formula unit, relative energy 0 meV/atom
   Mg: 3 O at 1.99–2.01 Å, 1 Br at 3.18 Å
   Tl: 4 to 8 Br at 3.17–3.64 Å
   Pb: 0 to 3 O at 2.22–2.39 Å, 3 to 6 Br at 2.86–3.76 Å
   Br: 2 to 8 Pb at 2.86–3.76 Å, 0 to 1 Tl at 3.17–3.64 Å, 0 to 1 Mg at 3.18 Å
   O: 3 to 4 Pb at 2.22–2.39 Å, 0 to 1 Mg at 1.99–2.01 Å

4) P1, 1228.4 Å³ per formula unit, relative energy 0 meV/atom
   Mg: 1 O at 1.92 Å, 2 Br at 2.52–2.63 Å
   Tl: 8 Br at 3.33–3.53 Å
   Pb: 3 to 6 Br at 2.87–3.76 Å, 0 to 3 O at 2.25–2.38 Å
   Br: 3 to 8 Pb at 2.87–3.76 Å, 0 to 1 Tl at 3.33–3.53 Å, 0 to 1 Mg at 2.52–2.63 Å
   O: 3 to 4 Pb at 2.25–2.38 Å, 0 to 1 Mg at 1.92 Å

5) P1, 1258.0 Å³ per formula unit, relative energy 38 meV/atom
   Mg: 3 Br at 2.49–2.63 Å
   Tl: 7 Br at 3.13–3.75 Å
   Pb: 1 to 3 O at 2.23–2.42 Å, 3 to 6 Br at 2.84–3.76 Å
   Br: 2 to 8 Pb at 2.84–3.76 Å, 0 to 1 Tl at 3.13–3.75 Å, 0 to 1 Mg at 2.49–2.63 Å
   O: 4 Pb at 2.23–2.42 Å

6) P4, 1217.1 Å³ per formula unit, relative energy 41 meV/atom
   Mg: 4 Br at 3.16 Å
   Tl: 8 Br at 3.20–3.62 Å
   Pb: 1 to 3 O at 2.25–2.36 Å, 4 to 6 Br at 2.88–3.74 Å
   Br: 4 to 8 Pb at 2.88–3.74 Å, 0 to 1 Mg at 3.16 Å, 0 to 1 Tl at 3.20–3.62 Å
   O: 4 Pb at 2.25–2.36 Å